Crystal structures (computed, ±1.2 kcal/mol per atom)

TiSi2O6
Space group C2/c (No. 15), 36 atoms in the conventional cell
Cell: a = 9.559 Å, b = 8.681 Å, c = 5.289 Å, β = 109.88 °
Ti ×4; neighbours 6 O at 1.81–2.11 Å
Si ×8; neighbours 4 O at 1.60–1.64 Å
O ×8; neighbours 1 Si at 1.64 Å, 2 Ti at 1.99–2.11 Å
O ×8; neighbours 1 Si at 1.62 Å, 1 Ti at 1.81 Å
O ×8; neighbours 2 Si at 1.60 Å
Volume 103.2 Å³ per formula unit, formation energy -661 kcal/mol

---

LiMnRh2
Space group Fm-3m (No. 225), 16 atoms in the conventional cell
Cell: a = 5.883 Å
Li ×4; neighbours 8 Rh at 2.55 Å, 6 Mn at 2.94 Å
Mn ×4; neighbours 8 Rh at 2.55 Å, 6 Li at 2.94 Å
Rh ×8; neighbours 4 Li at 2.55 Å, 4 Mn at 2.55 Å, 6 Rh at 2.94 Å
Volume 50.9 Å³ per formula unit, formation energy -15 kcal/mol
Same arrangement of atoms: SmAg2Tl, Sc2PtAg, Pd2AgTl, CrCo2In

---

LiMn2B2O6
Space group P1 (No. 1), 44 atoms in the conventional cell
Cell: a = 5.191 Å, b = 6.054 Å, c = 15.079 Å, α = 80.08 °, β = 87.23 °, γ = 88.75 °
Li ×1; neighbours 4 O at 1.90–1.98 Å
Li ×1; neighbours 4 O at 1.88–1.98 Å
Li ×1; neighbours 4 O at 1.89–1.99 Å
Li ×1; neighbours 4 O at 1.87–1.99 Å
Mn ×1; neighbours 5 O at 2.03–2.23 Å
Mn ×1; neighbours 5 O at 1.88–2.00 Å
Mn ×1; neighbours 5 O at 1.90–2.05 Å
Mn ×1; neighbours 5 O at 1.89–2.03 Å
Mn ×1; neighbours 5 O at 2.02–2.22 Å
Mn ×1; neighbours 5 O at 2.05–2.23 Å
Mn ×1; neighbours 5 O at 1.89–2.01 Å
Mn ×1; neighbours 5 O at 2.03–2.21 Å
B ×1; neighbours 3 O at 1.34–1.41 Å
B ×1; neighbours 3 O at 1.36–1.40 Å
B ×1; neighbours 3 O at 1.33–1.40 Å
B ×1; neighbours 3 O at 1.36–1.40 Å
B ×1; neighbours 3 O at 1.34–1.40 Å
B ×1; neighbours 3 O at 1.33–1.40 Å
B ×1; neighbours 3 O at 1.36–1.40 Å
B ×1; neighbours 3 O at 1.37–1.41 Å
O ×1; neighbours 1 B at 1.40 Å, 2 Mn at 1.93–2.01 Å
O ×1; neighbours 1 B at 1.41 Å, 2 Mn at 1.88–2.16 Å
O ×1; neighbours 1 B at 1.33 Å, 1 Li at 1.92 Å, 1 Mn at 2.03 Å
O ×1; neighbours 1 B at 1.40 Å, 1 Li at 1.98 Å, 2 Mn at 1.98–2.15 Å
O ×1; neighbours 1 B at 1.38 Å, 1 Li at 1.97 Å, 2 Mn at 2.03–2.23 Å
O ×1; neighbours 1 B at 1.39 Å, 2 Mn at 1.91–2.08 Å
O ×1; neighbours 1 B at 1.36 Å, 1 Li at 1.90 Å, 1 Mn at 1.95 Å
O ×1; neighbours 1 B at 1.36 Å, 1 Li at 1.88 Å, 1 Mn at 1.97 Å
O ×1; neighbours 1 B at 1.40 Å, 1 Li at 1.98 Å, 2 Mn at 1.99–2.18 Å
O ×1; neighbours 1 B at 1.40 Å, 1 Li at 1.98 Å, 2 Mn at 2.00–2.15 Å
O ×1; neighbours 1 B at 1.38 Å, 1 Li at 1.98 Å, 2 Mn at 2.05–2.23 Å
O ×1; neighbours 1 B at 1.37 Å, 1 Li at 1.89 Å, 1 Mn at 1.95 Å
O ×1; neighbours 1 B at 1.34 Å, 1 Li at 1.92 Å, 1 Mn at 2.05 Å
O ×1; neighbours 1 B at 1.39 Å, 2 Mn at 1.91–2.07 Å
O ×1; neighbours 1 B at 1.40 Å, 2 Mn at 1.90–2.13 Å
O ×1; neighbours 1 B at 1.40 Å, 2 Mn at 1.89–2.15 Å
O ×1; neighbours 1 B at 1.36 Å, 1 Li at 1.87 Å, 1 Mn at 1.96 Å
O ×1; neighbours 1 B at 1.34 Å, 1 Li at 1.92 Å, 1 Mn at 2.02 Å
O ×1; neighbours 1 B at 1.37 Å, 1 Li at 1.99 Å, 2 Mn at 2.10–2.22 Å
O ×1; neighbours 1 B at 1.38 Å, 1 Li at 1.99 Å, 2 Mn at 2.09–2.21 Å
O ×1; neighbours 1 B at 1.40 Å, 2 Mn at 1.97–2.17 Å, 1 Li at 1.97 Å
O ×1; neighbours 1 B at 1.33 Å, 1 Li at 1.94 Å, 1 Mn at 2.03 Å
O ×1; neighbours 1 B at 1.41 Å, 2 Mn at 1.89–2.14 Å
O ×1; neighbours 1 B at 1.40 Å, 2 Mn at 1.93–2.00 Å
Volume 116.6 Å³ per formula unit, formation energy -602 kcal/mol

---

Li4FeVTe2O12
Space group P1 (No. 1), 20 atoms in the conventional cell
Cell: a = 4.996 Å, b = 5.287 Å, c = 7.371 Å, α = 94.21 °, β = 90.06 °, γ = 90.30 °
Li ×1; neighbours 6 O at 1.93–2.41 Å
Li ×1; neighbours 6 O at 1.92–2.36 Å
Li ×1; neighbours 6 O at 1.95–2.12 Å
Li ×1; neighbours 6 O at 2.00–2.20 Å
V ×1; neighbours 6 O at 1.69–2.09 Å
Fe ×1; neighbours 6 O at 1.93–2.11 Å
Te ×1; neighbours 6 O at 1.86–2.08 Å
Te ×1; neighbours 6 O at 1.85–2.23 Å
O ×1; neighbours 1 V at 1.79 Å, 1 Te at 2.04 Å, 2 Li at 2.07–2.26 Å
O ×1; neighbours 1 Te at 1.86 Å, 2 Li at 1.99–2.12 Å, 1 Fe at 2.11 Å
O ×1; neighbours 1 Te at 1.90 Å, 1 Fe at 1.93 Å, 2 Li at 2.02–2.18 Å
O ×1; neighbours 1 Te at 1.87 Å, 2 Li at 1.97–2.15 Å, 1 V at 2.08 Å
O ×1; neighbours 1 Te at 1.90 Å, 1 Fe at 1.94 Å, 2 Li at 1.95–2.23 Å
O ×1; neighbours 1 V at 1.69 Å, 2 Li at 2.07–2.36 Å, 1 Te at 2.23 Å
O ×1; neighbours 1 Te at 1.85 Å, 2 Li at 1.93–2.14 Å, 1 V at 2.09 Å
O ×1; neighbours 1 Te at 1.87 Å, 2 Li at 1.95–2.08 Å, 1 Fe at 2.05 Å
O ×1; neighbours 1 V at 1.76 Å, 2 Li at 2.07–2.41 Å, 1 Te at 2.08 Å
O ×1; neighbours 1 Te at 1.87 Å, 2 Li at 1.92–2.07 Å, 1 Fe at 2.05 Å
O ×1; neighbours 1 Te at 1.89 Å, 1 Fe at 1.99 Å, 2 Li at 2.00–2.18 Å
O ×1; neighbours 1 Te at 1.88 Å, 2 Li at 1.99–2.20 Å, 1 V at 2.04 Å
Volume 194.2 Å³ per formula unit, formation energy -837 kcal/mol

---

Li4Cu2Fe3Sb3O16
Space group P1 (No. 1), 28 atoms in the conventional cell
Cell: a = 5.947 Å, b = 6.028 Å, c = 9.675 Å, α = 89.03 °, β = 88.49 °, γ = 60.86 °
Li ×1; neighbours 4 O at 1.91–2.26 Å
Li ×1; neighbours 4 O at 1.75–2.08 Å
Li ×1; neighbours 4 O at 1.80–1.94 Å
Li ×1; neighbours 4 O at 1.94–2.11 Å
Fe ×1; neighbours 6 O at 1.95–2.09 Å
Fe ×1; neighbours 6 O at 2.01–2.04 Å
Fe ×1; neighbours 6 O at 1.99–2.08 Å
Cu ×1; neighbours 5 O at 1.92–2.31 Å
Cu ×1; neighbours 6 O at 1.97–2.39 Å
Sb ×1; neighbours 6 O at 1.95–2.01 Å
Sb ×1; neighbours 6 O at 1.92–2.03 Å
Sb ×1; neighbours 6 O at 1.95–2.01 Å
O ×1; neighbours 1 Li at 1.91 Å, 1 Sb at 1.97 Å, 1 Fe at 2.02 Å, 1 Cu at 2.21 Å
O ×1; neighbours 2 Sb at 2.00–2.03 Å, 1 Li at 2.11 Å, 1 Cu at 2.31 Å
O ×1; neighbours 2 Sb at 2.01 Å, 1 Fe at 2.09 Å, 1 Li at 2.26 Å
O ×1; neighbours 1 Li at 1.80 Å, 2 Sb at 2.01–2.03 Å, 1 Fe at 2.05 Å
O ×1; neighbours 1 Li at 1.75 Å, 1 Sb at 1.98 Å, 2 Fe at 2.01–2.04 Å
O ×1; neighbours 1 Li at 1.94 Å, 1 Cu at 1.98 Å, 1 Sb at 2.01 Å, 1 Fe at 2.08 Å
O ×1; neighbours 1 Sb at 1.95 Å, 1 Li at 2.00 Å, 1 Fe at 2.04 Å, 1 Cu at 2.20 Å
O ×1; neighbours 1 Sb at 1.92 Å, 1 Fe at 1.95 Å, 1 Li at 1.96 Å
O ×1; neighbours 2 Sb at 2.00 Å, 1 Li at 2.08 Å, 1 Cu at 2.34 Å
O ×1; neighbours 1 Li at 1.86 Å, 1 Cu at 1.92 Å, 2 Fe at 2.01–2.03 Å
O ×1; neighbours 1 Li at 1.91 Å, 1 Sb at 1.95 Å, 1 Fe at 2.01 Å, 1 Cu at 2.35 Å
O ×1; neighbours 1 Cu at 1.97 Å, 1 Li at 1.99 Å, 1 Sb at 2.01 Å, 1 Fe at 2.08 Å
O ×1; neighbours 1 Li at 1.94 Å, 1 Sb at 2.00 Å, 2 Fe at 2.04 Å
O ×1; neighbours 1 Li at 1.93 Å, 1 Sb at 1.96 Å, 1 Cu at 2.01 Å, 1 Fe at 2.08 Å
O ×1; neighbours 1 Li at 1.93 Å, 1 Cu at 1.98 Å, 2 Fe at 1.99–2.02 Å
O ×1; neighbours 1 Sb at 1.93 Å, 1 Li at 1.95 Å, 1 Fe at 1.99 Å, 1 Cu at 2.39 Å
Volume 302.8 Å³ per formula unit, formation energy -1066 kcal/mol

---

ErZn3
Space group Pnma (No. 62), 16 atoms in the conventional cell
Cell: a = 6.635 Å, b = 4.328 Å, c = 9.974 Å
Er ×4; neighbours 14 Zn at 2.95–3.41 Å, 4 Er at 3.75–4.33 Å
Zn ×4; neighbours 7 Zn at 2.57–3.04 Å, 5 Er at 3.07–3.41 Å
Zn ×4; neighbours 5 Zn at 2.57–2.75 Å, 5 Er at 2.95–3.23 Å
Zn ×4; neighbours 6 Zn at 2.57–2.77 Å, 4 Er at 2.96–3.15 Å
Volume 71.6 Å³ per formula unit, formation energy -33 kcal/mol

InH19Si2C7Br2
Space group P-1 (No. 2), 124 atoms in the conventional cell
Cell: a = 9.321 Å, b = 13.178 Å, c = 13.733 Å, α = 61.89 °, β = 78.35 °, γ = 82.36 °
In: neighbours 1 C at 2.13 Å, 4 Br at 2.56–2.97 Å
Si: neighbours 4 C at 1.87–1.89 Å
H: neighbours 1 C at 1.09 Å
C: neighbours 1 to 3 H at 1.09 Å, 1 to 2 Si at 1.87–1.89 Å, 0 to 1 In at 2.13 Å
Br: neighbours 2 In at 2.56–2.97 Å
Volume 363.9 Å³ per formula unit, formation energy -201 kcal/mol

MgNiSiO4
Space group Pnma (No. 62), 28 atoms in the conventional cell
Cell: a = 10.028 Å, b = 5.930 Å, c = 4.734 Å
Mg ×4 at 0.5000 0.5000 0.0000
Si ×4 at 0.4048 0.2500 0.4292
Ni ×4 at 0.2263 0.2500 0.9952
O ×4 at 0.0538 0.2500 0.2202
O ×4 at 0.4086 0.2500 0.7689
O ×8 at 0.3359 0.4691 0.2764
Volume 70.4 Å³ per formula unit, formation energy -428 kcal/mol